# Crystal structure (calculated, machine-learned potential, ±0.03 eV per atom)

### K2BiAuCl6
Space group Fm-3m (No. 225), 40 atoms in the conventional cell
Cell: a = 10.599 Å
K ×8 at 0.2500 0.2500 0.2500; neighbours 12 Cl at 3.75 Å
Bi ×4 at 0.5000 0.0000 0.0000; neighbours 6 Cl at 2.68 Å
Au ×4 at 0.0000 0.0000 0.0000; neighbours 6 Cl at 2.62 Å
Cl ×24 at 0.7525 0.0000 0.0000; neighbours 1 Au at 2.62 Å, 1 Bi at 2.68 Å, 4 K at 3.75 Å
Volume 297.6 Å³ per formula unit, formation energy -12.39 eV per formula unit
Same arrangement of atoms: Rb2LiCoF6, Cs2EuAuCl6, Rb2AgYF6, Pb2YbNbO6

# Crystal structures (±0.05 eV/atom)

CoP4O11
Space group P2_1/c (No. 14), 64 atoms in the conventional cell
Cell: a = 8.063 Å, b = 12.276 Å, c = 11.016 Å, β = 130.52 °
Co ×4; neighbours 6 O at 2.05–2.12 Å
P ×4; neighbours 4 O at 1.46–1.62 Å
P ×4; neighbours 4 O at 1.45–1.58 Å
P ×4; neighbours 4 O at 1.47–1.63 Å
P ×4; neighbours 4 O at 1.45–1.59 Å
O ×4; neighbours 1 P at 1.45 Å, 1 Co at 2.11 Å
O ×4; neighbours 1 P at 1.47 Å, 1 Co at 2.06 Å
O ×4; neighbours 2 P at 1.55–1.62 Å
O ×4; neighbours 1 P at 1.46 Å, 1 Co at 2.07 Å
O ×4; neighbours 1 P at 1.46 Å, 1 Co at 2.05 Å
O ×4; neighbours 1 P at 1.45 Å, 1 Co at 2.12 Å
O ×4; neighbours 2 P at 1.56–1.62 Å
O ×4; neighbours 2 P at 1.58 Å
O ×4; neighbours 2 P at 1.56–1.63 Å
O ×4; neighbours 2 P at 1.56–1.62 Å
O ×4; neighbours 1 P at 1.47 Å, 1 Co at 2.06 Å
Volume 207.2 Å³ per formula unit, formation energy -2.261 eV/atom

---

Li3Fe2Si2O8
Space group Pc (No. 7), 30 atoms in the conventional cell
Cell: a = 4.956 Å, b = 6.221 Å, c = 10.769 Å, β = 90.37 °
Li ×2; neighbours 4 O at 1.89–2.12 Å
Li ×2; neighbours 4 O at 1.90–2.12 Å
Li ×2; neighbours 4 O at 1.89–2.10 Å
Fe ×2; neighbours 4 O at 1.92–2.02 Å
Fe ×2; neighbours 4 O at 1.84–1.91 Å
Si ×2; neighbours 4 O at 1.61–1.67 Å
Si ×2; neighbours 4 O at 1.60–1.68 Å
O ×2; neighbours 1 Si at 1.63 Å, 2 Li at 1.96 Å, 1 Fe at 2.01 Å
O ×2; neighbours 1 Si at 1.63 Å, 1 Fe at 1.84 Å, 1 Li at 1.90 Å
O ×2; neighbours 1 Si at 1.60 Å, 1 Li at 1.89 Å, 1 Fe at 2.00 Å
O ×2; neighbours 1 Si at 1.61 Å, 1 Li at 1.90 Å, 1 Fe at 1.92 Å
O ×2; neighbours 1 Si at 1.64 Å, 1 Fe at 1.86 Å, 1 Li at 1.97 Å
O ×2; neighbours 1 Si at 1.62 Å, 2 Li at 1.89–1.91 Å, 1 Fe at 2.02 Å
O ×2; neighbours 1 Si at 1.67 Å, 1 Fe at 1.91 Å, 2 Li at 2.10–2.12 Å
O ×2; neighbours 1 Si at 1.68 Å, 1 Fe at 1.91 Å, 2 Li at 2.01–2.12 Å
Volume 166.0 Å³ per formula unit, formation energy -2.457 eV/atom

---

Rb2KInI6
Space group Fm-3m (No. 225), 40 atoms in the conventional cell
Cell: a = 12.216 Å
K ×4; neighbours 6 I at 3.24 Å
Rb ×8; neighbours 12 I at 4.32 Å
In ×4; neighbours 6 I at 2.87 Å
I ×24; neighbours 1 In at 2.87 Å, 1 K at 3.24 Å, 4 Rb at 4.32 Å
Volume 455.7 Å³ per formula unit, formation energy -1.192 eV/atom

---

Sm5Tl3
Space group I4/mcm (No. 140), 32 atoms in the conventional cell
Cell: a = 12.355 Å, c = 6.041 Å
Sm ×16; neighbours 6 Tl at 3.23–3.49 Å, 9 Sm at 3.42–4.12 Å
Sm ×4; neighbours 10 Sm at 3.02–3.92 Å, 4 Tl at 3.19 Å
Tl ×8; neighbours 10 Sm at 3.19–3.49 Å
Tl ×4; neighbours 2 Tl at 3.02 Å, 8 Sm at 3.28 Å
Volume 230.5 Å³ per formula unit, formation energy -0.510 eV/atom